Crystal structures (computed, from a machine-learned potential, ±0.07 eV/atom)

PrNi2Sb2
Space group P4/nmm (No. 129), 10 atoms in the conventional cell, origin choice 2
Cell: a = 4.438 Å, c = 9.891 Å
Pr ×2 at 0.2500 0.2500 0.2408
Ni ×2 at 0.2500 0.7500 0.0000
Ni ×2 at 0.2500 0.2500 0.6217
Sb ×2 at 0.2500 0.7500 0.5000
Sb ×2 at 0.2500 0.2500 0.8730
Volume 97.4 Å³ per formula unit, formation energy -0.780 eV/atom
Same arrangement of atoms: CePd2Al2, CeNi2Sn2, LaIr2Si2, CeNi2Sb2

---

UFeB4
Space group Pbam (No. 55), 24 atoms in the conventional cell
Cell: a = 5.871 Å, b = 11.379 Å, c = 3.387 Å
U ×4 at 0.1271 0.8497 0.0000
Fe ×4 at 0.1335 0.5890 0.0000
B ×4 at 0.2834 0.6864 0.5000
B ×4 at 0.3639 0.5335 0.5000
B ×4 at 0.3872 0.9541 0.5000
B ×4 at 0.4744 0.8086 0.5000
Volume 56.6 Å³ per formula unit, formation energy -0.591 eV/atom